# Relaxed crystal structures (calculated, ±0.05 eV/atom)

### LiBa3Ti3O8
Space group P1 (No. 1), 15 atoms in the conventional cell
Cell: a = 5.606 Å, b = 5.961 Å, c = 7.196 Å, α = 83.60 °, β = 89.40 °, γ = 62.30 °
Ba ×1 at 0.9934 0.0190 0.0176; neighbours 11 O at 2.79–3.29 Å
Ba ×1 at 0.2983 0.4047 0.6990; neighbours 11 O at 2.62–3.43 Å
Ba ×1 at 0.6907 0.6238 0.3060; neighbours 10 O at 2.76–3.20 Å
Li ×1 at 0.4899 0.0025 0.5013; neighbours 3 O at 1.90–1.92 Å
Ti ×1 at 0.9886 0.0352 0.5304; neighbours 4 O at 1.79–2.00 Å
Ti ×1 at 0.3156 0.3573 0.1705; neighbours 5 O at 1.79–2.51 Å
Ti ×1 at 0.6466 0.7071 0.8504; neighbours 6 O at 1.84–2.67 Å
O ×1 at 0.5152 0.4769 0.0068; neighbours 2 Ti at 1.92–2.07 Å, 4 Ba at 2.71–3.20 Å
O ×1 at 0.2070 0.6050 0.3198; neighbours 1 Ti at 1.79 Å, 4 Ba at 2.77–2.89 Å
O ×1 at 0.5120 0.9799 0.9882; neighbours 2 Ti at 1.84–2.51 Å, 4 Ba at 2.78–2.87 Å
O ×1 at 0.1787 0.1441 0.3319; neighbours 1 Li at 1.92 Å, 2 Ti at 2.00–2.03 Å, 4 Ba at 2.81–3.43 Å
O ×1 at 0.8210 0.8449 0.6446; neighbours 1 Li at 1.90 Å, 2 Ti at 1.90–2.07 Å, 4 Ba at 2.73–3.32 Å
O ×1 at 0.0065 0.4834 0.9955; neighbours 2 Ti at 1.94–2.04 Å, 4 Ba at 2.62–3.18 Å
O ×1 at 0.8342 0.3171 0.6466; neighbours 2 Ti at 1.79–2.67 Å, 4 Ba at 2.77–2.93 Å
O ×1 at 0.3355 0.8324 0.6582; neighbours 1 Li at 1.90 Å, 2 Ti at 1.92–2.03 Å, 4 Ba at 2.64–3.37 Å
Volume 211.3 Å³ per formula unit, formation energy −2.956 eV/atom

### Mo3B2
Space group P4/mbm (No. 127), 10 atoms in the conventional cell
Cell: a = 5.997 Å, c = 3.140 Å
B ×4 at 0.6131 0.1131 0.0000; neighbours 1 B at 1.92 Å, 8 Mo at 2.35–2.42 Å
Mo ×2 at 0.0000 0.0000 0.0000; neighbours 4 B at 2.42 Å, 10 Mo at 2.72–3.14 Å
Mo ×4 at 0.1730 0.6730 0.5000; neighbours 6 B at 2.35–2.40 Å, 11 Mo at 2.72–3.14 Å
Volume 56.5 Å³ per formula unit, formation energy −0.380 eV/atom

### HfTiSn2O6
Space group Fm-3m (No. 225), 40 atoms in the conventional cell
Cell: a = 7.994 Å
Hf ×4 at 0.5000 0.0000 0.0000; neighbours 6 O at 2.06 Å
Ti ×4 at 0.0000 0.0000 0.0000; neighbours 6 O at 1.94 Å
Sn ×8 at 0.7500 0.2500 0.2500; neighbours 12 O at 2.83 Å
O ×24 at 0.2571 0.0000 0.5000; neighbours 1 Ti at 1.94 Å, 1 Hf at 2.06 Å, 4 Sn at 2.83 Å
Volume 127.7 Å³ per formula unit, formation energy −2.503 eV/atom

### NaMg16Al12
Space group Cm (No. 8), 58 atoms in the conventional cell
Cell: a = 10.536 Å, b = 14.822 Å, c = 9.112 Å, β = 125.16 °
Na ×2 at 0.5955 0.0000 0.2795; neighbours 5 Al at 2.97–3.16 Å, 8 Mg at 3.06–3.61 Å
Mg ×2 at 0.3160 0.0000 0.7139; neighbours 5 Al at 2.89–3.16 Å, 7 Mg at 3.07–3.15 Å
Mg ×2 at 0.9984 0.0000 0.0000; neighbours 4 Mg at 3.11–3.14 Å, 12 Al at 3.14–3.22 Å
Mg ×2 at 0.3386 0.0000 0.3402; neighbours 6 Al at 3.05–3.11 Å, 3 Mg at 3.05–3.11 Å, 1 Na at 3.06 Å
Mg ×2 at 0.9985 0.0000 0.6558; neighbours 4 Mg at 3.04–3.14 Å, 6 Al at 3.08 Å, 1 Na at 3.61 Å
Mg ×4 at 0.5395 0.8555 0.9978; neighbours 5 Al at 2.91–3.24 Å, 7 Mg at 3.06–3.52 Å, 1 Na at 3.13 Å
Mg ×4 at 0.4453 0.8427 0.6022; neighbours 5 Al at 2.90–3.18 Å, 7 Mg at 3.05–3.15 Å
Mg ×4 at 0.3430 0.3423 0.3973; neighbours 5 Al at 2.88–3.21 Å, 6 Mg at 3.04–3.18 Å, 1 Na at 3.19 Å
Mg ×4 at 0.3282 0.3280 0.0004; neighbours 5 Mg at 3.04–3.52 Å, 6 Al at 3.05–3.11 Å
Mg ×4 at 0.6984 0.3011 0.6838; neighbours 5 Al at 2.88–3.18 Å, 7 Mg at 3.05–3.15 Å
Mg ×4 at 0.5151 0.8002 0.3172; neighbours 5 Al at 2.92–3.17 Å, 6 Mg at 3.04–3.17 Å, 1 Na at 3.15 Å
Al ×2 at 0.6339 0.0000 0.8226; neighbours 3 Al at 2.69–2.76 Å, 8 Mg at 2.89–3.20 Å
Al ×2 at 0.8214 0.0000 0.1829; neighbours 3 Al at 2.69–2.74 Å, 7 Mg at 2.97–3.24 Å, 1 Na at 2.97 Å
Al ×4 at 0.2724 0.9085 0.9957; neighbours 3 Al at 2.71–2.76 Å, 7 Mg at 2.91–3.21 Å, 1 Na at 3.16 Å
Al ×4 at 0.0953 0.9066 0.3678; neighbours 3 Al at 2.69–2.77 Å, 8 Mg at 2.88–3.20 Å
Al ×4 at 0.7281 0.9064 0.6387; neighbours 3 Al at 2.69–2.77 Å, 7 Mg at 2.92–3.21 Å, 1 Na at 3.05 Å
Al ×4 at 0.1848 0.8159 0.1862; neighbours 3 Al at 2.69–2.76 Å, 8 Mg at 2.88–3.22 Å
Al ×4 at 0.4989 0.3163 0.8155; neighbours 3 Al at 2.69–2.76 Å, 8 Mg at 2.90–3.20 Å
Volume 581.7 Å³ per formula unit, formation energy −0.014 eV/atom